Relaxed crystal structures (computed, ±1.2 kcal/mol per atom)

C2H10NO4P
Space group P2_1 (No. 4), 72 atoms in the conventional cell
Cell: a = 6.873 Å, b = 9.134 Å, c = 9.528 Å, β = 92.50 °
P ×2 at 0.7475 0.6788 0.2682; neighbours 4 O at 1.50–1.58 Å
P ×2 at 0.7644 0.8143 0.7698; neighbours 4 O at 1.50–1.58 Å
H ×2 at 0.4300 0.7092 0.4457; neighbours 1 N at 1.04 Å
H ×2 at 0.6225 0.3515 0.8243; neighbours 1 C at 1.09 Å
H ×2 at 0.6638 0.0985 0.9274; neighbours 1 C at 1.09 Å
H ×2 at 0.2041 0.6562 0.3969; neighbours 1 N at 1.02 Å
H ×2 at 0.5344 0.9818 0.7352; neighbours 1 O at 1.01 Å
H ×2 at 0.7379 0.7919 0.0651; neighbours 1 O at 1.00 Å
H ×2 at 0.4161 0.8021 0.9329; neighbours 1 N at 1.03 Å
H ×2 at 0.1244 0.6183 0.6379; neighbours 1 C at 1.09 Å
H ×2 at 0.3146 0.5022 0.5803; neighbours 1 C at 1.09 Å
H ×2 at 0.6272 0.1591 0.3150; neighbours 1 C at 1.09 Å
H ×2 at 0.2889 0.9043 0.5842; neighbours 1 C at 1.08 Å
H ×2 at 0.0839 0.6385 0.0400; neighbours 1 C at 1.09 Å
H ×2 at 0.8214 0.3374 0.1046; neighbours 1 N at 1.03 Å
H ×2 at 0.9421 0.3502 0.4891; neighbours 1 C at 1.09 Å
H ×2 at 0.7388 0.7031 0.5661; neighbours 1 O at 1.00 Å
H ×2 at 0.3049 0.0032 0.0688; neighbours 1 C at 1.09 Å
H ×2 at 0.0135 0.0215 0.7388; neighbours 1 O at 1.01 Å
H ×2 at 0.8754 0.3851 0.8626; neighbours 1 C at 1.09 Å
H ×2 at 0.7606 0.4188 0.6000; neighbours 1 C at 1.09 Å
H ×2 at 0.7701 0.0820 0.0997; neighbours 1 C at 1.09 Å
C ×2 at 0.7297 0.3913 0.9026; neighbours 3 H at 1.09 Å, 1 N at 1.48 Å
C ×2 at 0.2130 0.8554 0.4937; neighbours 3 H at 1.08 Å, 1 N at 1.48 Å
C ×2 at 0.2735 0.6141 0.6042; neighbours 3 H at 1.09 Å, 1 N at 1.48 Å
C ×2 at 0.7719 0.1432 0.0020; neighbours 3 H at 1.09 Å, 1 N at 1.48 Å
N ×2 at 0.2866 0.7048 0.4760; neighbours 2 H at 1.02 Å, 2 C at 1.48 Å
N ×2 at 0.7225 0.2978 0.0290; neighbours 2 H at 1.03 Å, 2 C at 1.48 Å
O ×2 at 0.7606 0.6784 0.6674; neighbours 1 H at 1.00 Å, 1 P at 1.58 Å
O ×2 at 0.6641 0.7717 0.9006; neighbours 1 P at 1.50 Å
O ×2 at 0.6323 0.5589 0.1960; neighbours 1 P at 1.50 Å
O ×2 at 0.3285 0.2365 0.5969; neighbours 1 P at 1.50 Å
O ×2 at 0.2324 0.3136 0.8337; neighbours 1 H at 1.00 Å, 1 P at 1.58 Å
O ×2 at 0.0292 0.3678 0.2075; neighbours 1 P at 1.51 Å
O ×2 at 0.0367 0.1230 0.7002; neighbours 1 H at 1.01 Å, 1 P at 1.58 Å
O ×2 at 0.6458 0.9355 0.6850; neighbours 1 H at 1.01 Å, 1 P at 1.58 Å
Volume 149.4 Å³ per formula unit, formation energy -373 kcal/mol

C4H35N16O16P4
Space group P1 (No. 1), 75 atoms in the conventional cell
Cell: a = 9.007 Å, b = 9.138 Å, c = 10.460 Å, α = 115.52 °, β = 92.32 °, γ = 114.60 °
P: neighbours 4 O at 1.48–1.60 Å
H: neighbours 0 to 1 O at 0.99–1.01 Å, 0 to 1 N at 1.01–1.02 Å
C: neighbours 3 N at 1.32–1.34 Å
N: neighbours 1 to 2 H at 1.01–1.02 Å, 0 to 1 C at 1.32–1.34 Å, 0 to 1 N at 1.40 Å
O: neighbours 1 P at 1.48–1.60 Å, 0 to 1 H at 0.99–1.01 Å
Volume 680.6 Å³ per formula unit, formation energy -1341 kcal/mol

C3H22N9O11P3
Space group P2_1/c (No. 14), 192 atoms in the conventional cell
Cell: a = 10.637 Å, b = 14.977 Å, c = 14.796 Å, β = 126.19 °
P ×4 at 0.6176 0.5410 0.3589; neighbours 4 O at 1.48–1.61 Å
P ×4 at 0.3133 0.6151 0.1998; neighbours 4 O at 1.48–1.61 Å
P ×4 at 0.5366 0.6243 0.1539; neighbours 4 O at 1.48–1.61 Å
H ×4 at 0.1978 0.7072 0.6663; neighbours 1 O at 0.98 Å
H ×4 at 0.2650 0.6220 0.6478; neighbours 1 O at 0.97 Å
H ×4 at 0.6480 0.6914 0.6842; neighbours 1 O at 0.97 Å
H ×4 at 0.5579 0.6022 0.6602; neighbours 1 O at 0.97 Å
H ×4 at 0.2784 0.8793 0.9826; neighbours 1 N at 1.02 Å
H ×4 at 0.2614 0.8341 0.8668; neighbours 1 N at 1.01 Å
H ×4 at 0.8748 0.6337 0.3505; neighbours 1 N at 1.01 Å
H ×4 at 0.0519 0.6331 0.4827; neighbours 1 N at 1.02 Å
H ×4 at 0.0290 0.6796 0.2035; neighbours 1 N at 1.01 Å
H ×4 at 0.8594 0.6798 0.1998; neighbours 1 N at 1.01 Å
H ×4 at 0.2727 0.5726 0.9039; neighbours 1 N at 1.02 Å
H ×4 at 0.1863 0.9087 0.2617; neighbours 1 N at 1.02 Å
H ×4 at 0.1085 0.5506 0.9606; neighbours 1 N at 1.01 Å
H ×4 at 0.9137 0.5294 0.8600; neighbours 1 N at 1.01 Å
H ×4 at 0.9231 0.5717 0.6298; neighbours 1 N at 1.01 Å
H ×4 at 0.8066 0.9248 0.1758; neighbours 1 N at 1.02 Å
H ×4 at 0.6714 0.5452 0.9198; neighbours 1 N at 1.01 Å
H ×4 at 0.5788 0.5788 0.9809; neighbours 1 N at 1.02 Å
H ×4 at 0.7699 0.7633 0.8990; neighbours 1 N at 1.01 Å
H ×4 at 0.7455 0.6561 0.8483; neighbours 1 N at 1.01 Å
H ×4 at 0.6807 0.6944 0.4927; neighbours 1 N at 1.01 Å
H ×4 at 0.6205 0.7735 0.5480; neighbours 1 N at 1.01 Å
C ×4 at 0.0615 0.8459 0.8500; neighbours 3 N at 1.33 Å
C ×4 at 0.0362 0.5611 0.7983; neighbours 3 N at 1.32 Å
C ×4 at 0.6826 0.6773 0.9519; neighbours 3 N at 1.32 Å
N ×4 at 0.2162 0.8441 0.9099; neighbours 2 H at 1.01 Å, 1 C at 1.33 Å
N ×4 at 0.9921 0.8667 0.8980; neighbours 2 H at 1.01 Å, 1 C at 1.33 Å
N ×4 at 0.9758 0.6741 0.2417; neighbours 2 H at 1.01 Å, 1 C at 1.33 Å
N ×4 at 0.1772 0.5698 0.8229; neighbours 2 H at 1.02 Å, 1 C at 1.32 Å
N ×4 at 0.0165 0.9484 0.3786; neighbours 2 H at 1.01 Å, 1 C at 1.33 Å
N ×4 at 0.9110 0.9400 0.1914; neighbours 2 H at 1.01 Å, 1 C at 1.34 Å
N ×4 at 0.6438 0.9063 0.4531; neighbours 2 H at 1.01 Å, 1 C at 1.32 Å
N ×4 at 0.7569 0.6976 0.9068; neighbours 2 H at 1.01 Å, 1 C at 1.34 Å
N ×4 at 0.6529 0.7579 0.4983; neighbours 2 H at 1.01 Å, 1 C at 1.33 Å
O ×4 at 0.6244 0.4450 0.3867; neighbours 1 P at 1.49 Å
O ×4 at 0.7436 0.6025 0.4407; neighbours 1 P at 1.48 Å
O ×4 at 0.4535 0.5807 0.3228; neighbours 2 P at 1.61 Å
O ×4 at 0.4099 0.6698 0.1655; neighbours 2 P at 1.61 Å
O ×4 at 0.2363 0.5369 0.1243; neighbours 1 P at 1.49 Å
O ×4 at 0.2216 0.6801 0.2140; neighbours 1 P at 1.48 Å
O ×4 at 0.5974 0.5436 0.2420; neighbours 2 P at 1.61 Å
O ×4 at 0.6652 0.8101 0.6952; neighbours 1 P at 1.49 Å
O ×4 at 0.4622 0.9141 0.5413; neighbours 1 P at 1.48 Å
O ×4 at 0.1755 0.6448 0.6428; neighbours 2 H at 0.97 Å
O ×4 at 0.6595 0.6268 0.6879; neighbours 2 H at 0.97 Å
Volume 475.6 Å³ per formula unit, formation energy -1033 kcal/mol

C2H8NO2P
Space group P2_1/c (No. 14), 56 atoms in the conventional cell
Cell: a = 5.851 Å, b = 6.187 Å, c = 13.111 Å, β = 99.16 °
P ×4 at 0.6629 0.3617 0.8786; neighbours 2 O at 1.50 Å, 2 C at 1.79–1.83 Å
H ×4 at 0.7772 0.4555 0.4787; neighbours 1 C at 1.09 Å
H ×4 at 0.0516 0.1716 0.2641; neighbours 1 N at 1.04 Å
H ×4 at 0.7504 0.0160 0.7498; neighbours 1 N at 1.04 Å
H ×4 at 0.6783 0.2538 0.0544; neighbours 1 C at 1.09 Å
H ×4 at 0.6426 0.9068 0.1446; neighbours 1 C at 1.09 Å
H ×4 at 0.7299 0.7341 0.3016; neighbours 1 N at 1.04 Å
H ×4 at 0.0403 0.7695 0.4810; neighbours 1 C at 1.09 Å
H ×4 at 0.2839 0.3233 0.9240; neighbours 1 C at 1.09 Å
C ×4 at 0.2190 0.7820 0.0062; neighbours 3 H at 1.09 Å, 1 P at 1.79 Å
C ×4 at 0.3626 0.2305 0.3584; neighbours 2 H at 1.09 Å, 1 N at 1.48 Å, 1 P at 1.83 Å
N ×4 at 0.7735 0.6484 0.2388; neighbours 3 H at 1.04 Å, 1 C at 1.48 Å
O ×4 at 0.6693 0.6016 0.8974; neighbours 1 P at 1.50 Å
O ×4 at 0.2282 0.7853 0.7125; neighbours 1 P at 1.52 Å
Volume 117.1 Å³ per formula unit, formation energy -213 kcal/mol

CH9N4O4P
Space group P1 (No. 1), 38 atoms in the conventional cell
Cell: a = 6.709 Å, b = 7.018 Å, c = 7.385 Å, α = 87.66 °, β = 81.38 °, γ = 82.07 °
P ×1 at 0.3049 0.7527 0.9879; neighbours 4 O at 1.50–1.58 Å
P ×1 at 0.7197 0.2626 1.0000; neighbours 4 O at 1.50–1.58 Å
H ×1 at 0.9228 0.7746 0.2704; neighbours 1 N at 1.02 Å
H ×1 at 0.2181 0.6730 0.6230; neighbours 1 N at 1.01 Å
H ×1 at 0.5249 0.0323 0.0173; neighbours 1 O at 1.01 Å
H ×1 at 0.6853 0.7921 0.7274; neighbours 1 N at 1.01 Å
H ×1 at 0.5666 0.5142 0.1528; neighbours 1 O at 1.00 Å
H ×1 at 0.6040 0.9618 0.3918; neighbours 1 N at 1.02 Å
H ×1 at 0.4027 0.2970 0.6429; neighbours 1 N at 1.01 Å
H ×1 at 0.5682 0.7477 0.3391; neighbours 1 N at 1.01 Å
H ×1 at 0.3113 0.2092 0.2766; neighbours 1 N at 1.01 Å
H ×1 at 0.3938 0.0677 0.6597; neighbours 1 N at 1.02 Å
H ×1 at 0.0598 0.2188 0.7311; neighbours 1 N at 1.02 Å
H ×1 at 0.0880 0.2366 0.1761; neighbours 1 N at 1.01 Å
H ×1 at 0.7796 0.3140 0.3694; neighbours 1 N at 1.01 Å
H ×1 at 0.4390 0.4913 0.8442; neighbours 1 O at 1.01 Å
H ×1 at 0.2194 0.6901 0.3852; neighbours 1 N at 1.02 Å
H ×1 at 0.9129 0.7431 0.8196; neighbours 1 N at 1.01 Å
H ×1 at 0.7712 0.2861 0.6046; neighbours 1 N at 1.02 Å
H ×1 at 0.0261 0.9660 0.0007; neighbours 1 O at 1.01 Å
C ×1 at 0.9413 0.7428 0.5424; neighbours 3 N at 1.32 Å
C ×1 at 0.0504 0.2372 0.4547; neighbours 3 N at 1.32 Å
N ×1 at 0.8470 0.2557 0.4765; neighbours 2 H at 1.01 Å, 1 C at 1.34 Å
N ×1 at 0.1581 0.2332 0.2890; neighbours 2 H at 1.01 Å, 1 C at 1.32 Å
N ×1 at 0.6317 0.8202 0.4269; neighbours 2 H at 1.01 Å, 1 N at 1.40 Å
N ×1 at 0.1422 0.2205 0.6031; neighbours 1 H at 1.02 Å, 1 C at 1.33 Å, 1 N at 1.40 Å
N ×1 at 0.3555 0.1873 0.5828; neighbours 2 H at 1.01 Å, 1 N at 1.40 Å
N ×1 at 0.8382 0.7566 0.7099; neighbours 2 H at 1.01 Å, 1 C at 1.32 Å
N ×1 at 0.8424 0.7627 0.3974; neighbours 1 H at 1.02 Å, 1 C at 1.33 Å, 1 N at 1.40 Å
N ×1 at 0.1433 0.7096 0.5147; neighbours 2 H at 1.01 Å, 1 C at 1.33 Å
O ×1 at 0.4187 0.9094 0.8985; neighbours 1 P at 1.50 Å
O ×1 at 0.3117 0.5866 0.8479; neighbours 1 H at 1.01 Å, 1 P at 1.58 Å
O ×1 at 0.5871 0.1103 0.1002; neighbours 1 H at 1.01 Å, 1 P at 1.58 Å
O ×1 at 0.6352 0.3415 0.8309; neighbours 1 P at 1.50 Å
O ×1 at 0.0684 0.8245 0.0238; neighbours 1 H at 1.01 Å, 1 P at 1.58 Å
O ×1 at 0.9416 0.1806 0.9711; neighbours 1 P at 1.51 Å
O ×1 at 0.3722 0.6670 0.1625; neighbours 1 P at 1.51 Å
O ×1 at 0.6967 0.4232 0.1478; neighbours 1 H at 1.00 Å, 1 P at 1.58 Å
Volume 170.2 Å³ per formula unit, formation energy -355 kcal/mol

PbH16C6P2N2O6
Space group P4_12_12 (No. 92), 132 atoms in the conventional cell
Cell: a = 8.115 Å, c = 20.919 Å
P ×8 at 0.3347 0.3974 0.7821; neighbours 3 C at 1.81–1.83 Å
H ×8 at 0.0657 0.2805 0.7740; neighbours 1 C at 1.09 Å
H ×8 at 0.2218 0.1244 0.7722; neighbours 1 C at 1.09 Å
H ×8 at 0.1812 0.2439 0.7032; neighbours 1 C at 1.09 Å
H ×8 at 0.3946 0.2279 0.8739; neighbours 1 C at 1.09 Å
H ×8 at 0.2412 0.3809 0.8902; neighbours 1 C at 1.09 Å
H ×8 at 0.4511 0.4387 0.8871; neighbours 1 C at 1.09 Å
H ×8 at 0.5693 0.2183 0.7652; neighbours 1 C at 1.09 Å
H ×8 at 0.5058 0.3173 0.6946; neighbours 1 C at 1.09 Å
Pb ×4 at 0.2772 0.7228 0.7500; neighbours 6 O at 2.59–3.01 Å
C ×8 at 0.5307 0.3367 0.7454; neighbours 2 H at 1.09 Å, 1 C at 1.53 Å, 1 P at 1.83 Å
C ×8 at 0.1861 0.2462 0.7552; neighbours 3 H at 1.09 Å, 1 P at 1.81 Å
C ×8 at 0.3589 0.3562 0.8669; neighbours 3 H at 1.09 Å, 1 P at 1.82 Å
N ×8 at 0.4657 0.8809 0.8655; neighbours 3 O at 1.24–1.27 Å
O ×8 at 0.4319 0.7289 0.8582; neighbours 1 N at 1.27 Å, 1 Pb at 2.59 Å
O ×8 at 0.5153 0.9318 0.9178; neighbours 1 N at 1.24 Å, 1 Pb at 3.01 Å
O ×8 at 0.4469 0.9758 0.8190; neighbours 1 N at 1.25 Å, 1 Pb at 2.86 Å
Volume 344.4 Å³ per formula unit, formation energy -213 kcal/mol